# Bond lengths by coordination number (calculated)

bond,neighbours,"average length, median (Å)","average length, middle 80% (Å)",crystals,example
Ag(I)–Te,4,2.76,2.74–2.94,4,AgGaTe2

# Lowest-energy products of mixtures of solids, 0 K

Ag2Te + Na2Te: no products of lower energy found
2 HCl + Sr = H2 + SrCl2   -143 ± 6 kcal/mol
ErF3 + SrF2: no products of lower energy found

# Polymorphs of TiAg (±0.3 kcal/mol)

a) P4/nmm, 34.0 Å³ per formula unit, relative energy 0.0 kcal/mol; a = 2.900 Å, c = 8.080 Å; origin choice 2
   Ti (0.250, 0.250, 0.882): 8 Ti at 2.80–2.90 Å, 4 Ag at 2.91 Å
   Ag (0.250, 0.250, 0.375): 8 Ag at 2.88–2.90 Å, 4 Ti at 2.91 Å

b) P4/mmm, 33.5 Å³ per formula unit, relative energy 8.0 kcal/mol; a = 2.828 Å, c = 4.187 Å
   Ti (0.500, 0.500, 0.500): 8 Ti at 2.83–4.00 Å, 8 Ag at 2.89 Å
   Ag (0.000, 0.000, 0.000): 4 Ag at 2.83 Å, 8 Ti at 2.89 Å

# Polymorphs of Ag2MgV4O11 (±3 kcal/mol)

A) P1, 218.8 Å³ per formula unit, relative energy 30.8 kcal/mol
   Mg: 4 O at 1.89–2.04 Å
   V: 6 O at 1.65–2.35 Å
   Ag: 5 O at 2.24–2.60 Å
   O: 1 to 4 V at 1.65–2.35 Å, 0 to 1 Mg at 1.89–2.04 Å, 0 to 3 Ag at 2.24–2.60 Å
B) Cm, 213.1 Å³ per formula unit, relative energy 2.5 kcal/mol
   Mg: 5 O at 1.94–2.11 Å
   V: 5 to 6 O at 1.61–2.24 Å
   Ag: 4 to 5 O at 2.34–2.42 Å
   O: 1 to 4 V at 1.61–2.24 Å, 0 to 2 Ag at 2.34–2.42 Å, 0 to 2 Mg at 1.94–2.11 Å
C) Cm, 211.4 Å³ per formula unit, relative energy 0.0 kcal/mol
   Mg: 5 O at 1.94–2.12 Å
   V: 6 O at 1.60–2.69 Å
   Ag: 5 O at 2.31–2.54 Å
   O: 1 to 4 V at 1.60–2.69 Å, 0 to 2 Mg at 1.94–2.12 Å, 0 to 2 Ag at 2.31–2.54 Å
D) P1, 211.1 Å³ per formula unit, relative energy 7.1 kcal/mol
   Mg: 4 O at 1.96–1.98 Å
   V: 6 O at 1.63–2.58 Å
   Ag: 4 to 5 O at 2.29–2.76 Å
   O: 1 to 4 V at 1.63–2.58 Å, 0 to 2 Ag at 2.29–2.76 Å, 0 to 2 Mg at 1.96–1.98 Å

# Polymorphs of Ag3MgVO4 (±1.4 kcal/mol)

A) P1, 140.0 Å³ per formula unit, relative energy 0.0 kcal/mol; a = 5.067 Å, b = 5.239 Å, c = 6.273 Å, α = 67.2 °, β = 70.6 °, γ = 69.5 °
   Mg: 4 O at 1.97–2.08 Å
   V: 4 O at 1.71–1.77 Å
   Ag: 2 to 3 O at 2.29–2.74 Å, 2 Ag at 2.67–2.70 Å
   O: 1 V at 1.71–1.77 Å, 1 Mg at 1.97–2.08 Å, 1 to 3 Ag at 2.29–2.74 Å

B) Cm, 155.9 Å³ per formula unit, relative energy 6.8 kcal/mol; a = 6.349 Å, b = 10.625 Å, c = 5.553 Å, β = 123.7 °
   Mg: 4 O at 1.92–1.98 Å
   V: 4 O at 1.73–1.90 Å
   Ag: 2 O at 2.10–2.42 Å
   O: 1 V at 1.73–1.90 Å, 1 Mg at 1.92–1.98 Å, 1 to 2 Ag at 2.10–2.42 Å

# Polymorphs of Ag6MgV2O8 (±11 kJ/mol)

a) P1, 253.5 Å³ per formula unit, relative energy 242.6 kJ/mol
   Mg: 4 O at 2.04–2.10 Å
   V: 4 O at 1.69–1.76 Å
   Ag: 2 to 4 O at 2.12–2.75 Å, 0 to 1 Ag at 2.64 Å
   O: 1 V at 1.69–1.76 Å, 1 to 3 Ag at 2.12–2.75 Å, 0 to 1 Mg at 2.04–2.10 Å

b) P1, 234.0 Å³ per formula unit, relative energy 0.0 kJ/mol
   Mg: 4 O at 1.93–1.99 Å
   V: 4 O at 1.68–1.76 Å
   Ag: 3 to 4 O at 2.25–2.76 Å, 0 to 1 Ag at 2.69 Å
   O: 1 V at 1.68–1.76 Å, 0 to 1 Mg at 1.93–1.99 Å, 1 to 4 Ag at 2.25–2.76 Å